# Polymorphs of DyAl (computed, ±7 meV/atom)

1) Pm-3m, 45.0 Å³ per formula unit, energy above the lowest 10 meV/atom
   Dy: 8 Al at 3.08 Å, 6 Dy at 3.56 Å
   Al: 8 Dy at 3.08 Å

2) Pbcm, 45.9 Å³ per formula unit, energy above the lowest 0 meV/atom
   Dy: 8 Al at 3.03–3.50 Å, 7 Dy at 3.33–3.84 Å
   Dy: 8 Al at 3.04–3.36 Å, 7 Dy at 3.33–3.84 Å
   Al: 4 Al at 2.72–2.78 Å, 8 Dy at 3.20–3.50 Å
   Al: 2 Al at 2.72 Å, 8 Dy at 3.03–3.27 Å


# Polymorphs of DyAlSi (±1.9 kJ/mol)

A) Cmcm, 57.6 Å³ per formula unit, energy above the lowest 0.0 kJ/mol
   Dy: 5 Si at 2.88–3.02 Å, 6 Al at 3.15–3.44 Å, 6 Dy at 3.65–3.96 Å
   Al: 4 Si at 2.65 Å, 2 Al at 2.84 Å, 6 Dy at 3.15–3.44 Å
   Si: 4 Al at 2.65 Å, 5 Dy at 2.88–3.02 Å

B) I4_1md, 59.7 Å³ per formula unit, energy above the lowest 4.2 kJ/mol
   Dy: 6 Si at 3.11–3.18 Å, 6 Al at 3.12–3.14 Å, 8 Dy at 4.07–4.14 Å
   Al: 3 Si at 2.37 Å, 6 Dy at 3.12–3.14 Å
   Si: 3 Al at 2.37 Å, 6 Dy at 3.11–3.18 Å